## Crystal structure (calculated, machine-learned potential, ±0.03 eV/atom)

### Sr3MgTi2O7
Space group I-4m2 (No. 119), 26 atoms in the conventional cell
Cell: a = 3.897 Å, c = 22.859 Å
Sr ×4 at 0.5000 0.0000 0.5914; neighbours 9 O at 2.45–3.00 Å
Sr ×2 at 0.0000 0.5000 0.2500; neighbours 12 O at 2.76–2.90 Å
Mg ×2 at 0.5000 0.5000 0.5000; neighbours 4 O at 2.15 Å
Ti ×4 at 0.5000 0.0000 0.3342; neighbours 5 O at 1.92–1.96 Å
O ×4 at 0.5000 0.5000 0.6561; neighbours 2 Ti at 1.96 Å, 4 Sr at 2.45–2.90 Å
O ×4 at 0.0000 0.5000 0.5395; neighbours 2 Mg at 2.15 Å, 5 Sr at 2.99 Å
O ×2 at 0.5000 0.0000 0.2500; neighbours 2 Ti at 1.92 Å, 4 Sr at 2.76 Å
O ×4 at 0.0000 0.0000 0.3402; neighbours 2 Ti at 1.95 Å, 4 Sr at 2.50–2.84 Å
Volume 173.6 Å³ per formula unit, formation energy -2.863 eV/atom


## Crystal structure (±3 kJ/mol per atom)

SrMg14TiO16
Space group Pmmm (No. 47), 32 atoms in the conventional cell
Cell: a = 4.325 Å, b = 8.546 Å, c = 8.597 Å
Sr ×1 at 0.0000 0.0000 0.0000
Mg ×1 at 0.0000 0.5000 0.5000
Mg ×1 at 0.0000 0.5000 0.0000
Mg ×2 at 0.5000 0.0000 0.7442
Mg ×2 at 0.5000 0.5000 0.7487
Mg ×2 at 0.5000 0.2535 0.5000
Mg ×2 at 0.5000 0.2603 0.0000
Mg ×4 at 0.0000 0.2572 0.7450
Ti ×1 at 0.0000 0.0000 0.5000
O ×2 at 0.0000 0.2610 0.5000
O ×2 at 0.0000 0.2721 0.0000
O ×4 at 0.5000 0.2498 0.7496
O ×1 at 0.5000 0.0000 0.5000
O ×1 at 0.5000 0.0000 0.0000
O ×1 at 0.5000 0.5000 0.5000
O ×1 at 0.5000 0.5000 0.0000
O ×2 at 0.0000 0.0000 0.7352
O ×2 at 0.0000 0.5000 0.7465
Volume 317.8 Å³ per formula unit, formation energy -9123 kJ/mol